Isostructural EO2, E = Cr, Fe, Co and Ni, R3m (No. 160) (calculated, from a machine-learned potential, ±0.03 eV per atom)

| compound | a (Å) | c (Å) | volume per formula unit (Å³) | E–O distance (Å) | energy of formation (eV per formula unit) |
| --- | --- | --- | --- | --- | --- |
| CrO2 | 5.753 | 13.675 | 32.7 | 1.76 | -5.45 |
| FeO2 | 5.646 | 13.898 | 32.0 | 1.80 | -3.40 |
| CoO2 | 5.600 | 13.661 | 30.9 | 1.79 | -2.47 |
| NiO2 | 5.577 | 13.735 | 30.8 | 1.83 | -1.67 |